Relaxed crystal structures (calculated, ±0.05 eV/atom)

BaCaTl2
Space group Pm (No. 6), 4 atoms in the conventional cell
Cell: a = 5.679 Å, b = 3.970 Å, c = 5.785 Å, β = 90.89 °
Ba ×1 at 0.6188 0.5000 0.3974; neighbours 8 Tl at 3.48–3.53 Å, 4 Ca at 3.91–4.26 Å, 2 Ba at 3.97 Å
Ca ×1 at 0.1291 0.5000 0.8646; neighbours 8 Tl at 3.37–3.65 Å, 4 Ba at 3.91–4.26 Å, 2 Ca at 3.97 Å
Tl ×1 at 0.1167 0.0000 0.3354; neighbours 4 Ca at 3.37–3.65 Å, 4 Ba at 3.48 Å
Tl ×1 at 0.6354 0.0000 0.9027; neighbours 4 Ca at 3.45–3.50 Å, 4 Ba at 3.49–3.53 Å
Volume 130.4 Å³ per formula unit, formation energy -0.480 eV/atom

---

BaCd11
Space group I4_1/amd (No. 141), 48 atoms in the conventional cell, origin choice 2
Cell: a = 11.925 Å, c = 7.705 Å
Ba ×4 at 0.0000 0.7500 0.6250; neighbours 22 Cd at 3.67–4.15 Å
Cd ×32 at 0.7048 0.8711 0.5734; neighbours 10 Cd at 2.89–3.37 Å, 2 Ba at 3.67–3.83 Å
Cd ×4 at 0.0000 0.7500 0.1250; neighbours 12 Cd at 3.13–3.22 Å, 2 Ba at 3.85 Å
Cd ×8 at 0.5000 0.0000 0.5000; neighbours 10 Cd at 2.93–3.13 Å, 2 Ba at 4.15 Å
Volume 273.9 Å³ per formula unit, formation energy -0.192 eV/atom

---

Ba7Cd31
Space group P-6m2 (No. 187), 38 atoms in the conventional cell
Cell: a = 10.559 Å, c = 10.191 Å
Ba ×1 at 0.0000 0.0000 0.0000; neighbours 20 Cd at 3.48–3.86 Å
Ba ×1 at 0.3333 0.6667 0.0000; neighbours 20 Cd at 3.51–3.93 Å
Ba ×3 at 0.6698 0.8349 0.5000; neighbours 16 Cd at 3.39–3.85 Å, 4 Ba at 5.23–5.33 Å
Ba ×2 at 0.6667 0.3333 0.7983; neighbours 15 Cd at 3.40–3.56 Å, 1 Ba at 4.11 Å
Cd ×6 at 0.6663 0.0575 0.0000; neighbours 8 Cd at 2.90–3.24 Å, 4 Ba at 3.56–3.86 Å
Cd ×6 at 0.6682 0.8341 0.8325; neighbours 9 Cd at 2.92–3.58 Å, 3 Ba at 3.39–3.51 Å
Cd ×2 at 0.0000 0.0000 0.6552; neighbours 7 Cd at 2.86–3.53 Å, 4 Ba at 3.41–3.51 Å
Cd ×2 at 0.3333 0.6667 0.6498; neighbours 7 Cd at 2.88–3.58 Å, 4 Ba at 3.43–3.57 Å
Cd ×6 at 0.8506 0.1494 0.7392; neighbours 8 Cd at 2.86–3.35 Å, 4 Ba at 3.42–3.81 Å
Cd ×6 at 0.4848 0.9697 0.7270; neighbours 7 Cd at 2.88–3.35 Å, 4 Ba at 3.40–3.93 Å
Cd ×3 at 0.7632 0.2368 0.5000; neighbours 4 Cd at 2.92–3.06 Å, 4 Ba at 3.52–3.85 Å
Volume 984.0 Å³ per formula unit, formation energy -0.250 eV/atom

---

BaCd2
Space group Imma (No. 74), 12 atoms in the conventional cell
Cell: a = 5.217 Å, b = 8.307 Å, c = 8.543 Å
Ba ×4 at 0.0000 0.7500 0.4504; neighbours 12 Cd at 3.54–3.81 Å, 6 Ba at 4.24–5.22 Å
Cd ×8 at 0.5000 0.5627 0.6644; neighbours 4 Cd at 2.99–3.11 Å, 6 Ba at 3.54–3.81 Å
Volume 92.5 Å³ per formula unit, formation energy -0.337 eV/atom

---

BaCd
Space group Pm-3m (No. 221), 2 atoms in the conventional cell
Cell: a = 4.183 Å
Ba ×1 at 0.5000 0.5000 0.5000; neighbours 8 Cd at 3.62 Å, 6 Ba at 4.18 Å
Cd ×1 at 0.0000 0.0000 0.0000; neighbours 8 Ba at 3.62 Å
Volume 73.2 Å³ per formula unit, formation energy -0.311 eV/atom

---

Ba2Cd
Space group I4/mmm (No. 139), 6 atoms in the conventional cell
Cell: a = 4.238 Å, c = 15.048 Å
Ba ×4 at 0.5000 0.5000 0.1331; neighbours 4 Cd at 3.60 Å, 9 Ba at 4.01–4.62 Å
Cd ×2 at 0.5000 0.5000 0.5000; neighbours 8 Ba at 3.60 Å
Volume 135.2 Å³ per formula unit, formation energy -0.222 eV/atom

---

BaCdCrF7
Space group C2/c (No. 15), 80 atoms in the conventional cell
Cell: a = 13.785 Å, b = 5.333 Å, c = 14.921 Å, β = 91.55 °
Ba ×8 at 0.3097 0.9643 0.3753; neighbours 12 F at 2.62–3.44 Å
Cr ×8 at 0.1239 0.5140 0.3756; neighbours 6 F at 1.88–1.92 Å
Cd ×4 at 0.5000 0.5000 0.0000; neighbours 6 F at 2.14–2.29 Å
Cd ×4 at 0.5000 0.4584 0.2500; neighbours 6 F at 2.16–2.34 Å
F ×8 at 0.4106 0.8394 0.0188; neighbours 1 Cr at 1.90 Å, 1 Cd at 2.21 Å, 1 Ba at 2.73 Å
F ×8 at 0.2458 0.9451 0.0941; neighbours 1 Cr at 1.88 Å, 3 Ba at 2.72–3.44 Å
F ×8 at 0.1632 0.7192 0.2777; neighbours 1 Cr at 1.92 Å, 2 Ba at 2.69–2.78 Å
F ×8 at 0.0052 0.6201 0.1539; neighbours 1 Cr at 1.91 Å, 1 Cd at 2.31 Å, 1 Ba at 2.73 Å
F ×8 at 0.3764 0.7299 0.2007; neighbours 1 Cr at 1.89 Å, 1 Cd at 2.34 Å, 2 Ba at 3.05–3.12 Å
F ×8 at 0.1370 0.8037 0.4515; neighbours 1 Cr at 1.92 Å, 1 Cd at 2.29 Å, 2 Ba at 2.80–3.03 Å
F ×8 at 0.0593 0.8905 0.6284; neighbours 2 Cd at 2.14–2.16 Å, 1 Ba at 2.62 Å
Volume 137.1 Å³ per formula unit, formation energy -3.228 eV/atom

---

BaCdFeF7
Space group C2/c (No. 15), 80 atoms in the conventional cell
Cell: a = 13.740 Å, b = 5.366 Å, c = 14.986 Å, β = 91.50 °
Ba ×8 at 0.3089 0.9613 0.8750; neighbours 12 F at 2.63–3.47 Å
Cd ×4 at 0.5000 0.5000 0.5000; neighbours 6 F at 2.15–2.29 Å
Cd ×4 at 0.5000 0.4551 0.7500; neighbours 6 F at 2.17–2.35 Å
Fe ×8 at 0.1228 0.5071 0.8751; neighbours 6 F at 1.90–1.97 Å
F ×8 at 0.4109 0.8400 0.5169; neighbours 1 Fe at 1.92 Å, 1 Cd at 2.22 Å, 1 Ba at 2.73 Å
F ×8 at 0.2443 0.9456 0.5951; neighbours 1 Fe at 1.90 Å, 3 Ba at 2.74–3.47 Å
F ×8 at 0.1629 0.7210 0.7771; neighbours 1 Fe at 1.95 Å, 2 Ba at 2.71–2.77 Å
F ×8 at 0.0066 0.6214 0.6542; neighbours 1 Fe at 1.92 Å, 1 Cd at 2.30 Å, 1 Ba at 2.72 Å
F ×8 at 0.3752 0.7261 0.7023; neighbours 1 Fe at 1.90 Å, 1 Cd at 2.35 Å, 2 Ba at 3.04–3.10 Å
F ×8 at 0.1373 0.8048 0.9517; neighbours 1 Fe at 1.97 Å, 1 Cd at 2.29 Å, 2 Ba at 2.78–3.04 Å
F ×8 at 0.0559 0.8850 0.1287; neighbours 2 Cd at 2.15–2.17 Å, 1 Ba at 2.63 Å
Volume 138.1 Å³ per formula unit, formation energy -3.057 eV/atom